# Relaxed crystal structures (computed, ±0.05 eV/atom)

### Ho12Fe2In3
Space group I4/mmm (No. 139), 34 atoms in the conventional cell
Cell: a = 9.509 Å, c = 9.778 Å
Ho ×16 at 0.5000 0.7490 0.7117; neighbours 1 Fe at 2.92 Å, 3 In at 3.15–3.69 Å, 11 Ho at 3.35–4.77 Å
Ho ×8 at 0.3012 0.3012 0.0000; neighbours 2 Fe at 2.90 Å, 10 Ho at 3.43–3.78 Å, 3 In at 3.43–4.05 Å
In ×4 at 0.5000 0.0000 0.5000; neighbours 12 Ho at 3.16–3.69 Å
In ×2 at 0.0000 0.0000 0.0000; neighbours 12 Ho at 3.15–4.05 Å
Fe ×4 at 0.5000 0.5000 0.8864; neighbours 1 Fe at 2.22 Å, 8 Ho at 2.90–2.92 Å
Volume 442.0 Å³ per formula unit, formation energy −0.261 eV/atom

---

### HoMo2Fe10
Space group Immm (No. 71), 26 atoms in the conventional cell
Cell: a = 4.775 Å, b = 8.506 Å, c = 8.570 Å
Ho ×2 at 0.0000 0.5000 0.5000; neighbours 18 Fe at 2.99–3.25 Å, 2 Mo at 3.08 Å, 2 Ho at 4.77 Å
Fe ×4 at 0.5000 0.7110 0.5000; neighbours 8 Fe at 2.47–2.69 Å, 2 Mo at 2.74 Å, 2 Ho at 2.99 Å
Fe ×4 at 0.0000 0.0000 0.2269; neighbours 8 Fe at 2.45–2.65 Å, 2 Mo at 2.64 Å, 2 Ho at 3.08 Å
Fe ×8 at 0.2500 0.7500 0.2500; neighbours 8 Fe at 2.39–2.61 Å, 2 Mo at 2.61 Å, 2 Ho at 3.25 Å
Fe ×4 at 0.0000 0.1437 0.5000; neighbours 9 Fe at 2.45–2.69 Å, 4 Mo at 2.94 Å, 1 Ho at 3.03 Å
Mo ×4 at 0.5000 0.0000 0.6409; neighbours 1 Mo at 2.42 Å, 12 Fe at 2.61–2.94 Å, 1 Ho at 3.08 Å
Volume 174.0 Å³ per formula unit, formation energy 0.025 eV/atom

---

### Ho2FeMoO7
Space group P1 (No. 1), 22 atoms in the conventional cell
Cell: a = 7.071 Å, b = 7.165 Å, c = 7.169 Å, α = 62.45 °, β = 62.04 °, γ = 62.04 °
Ho ×1 at 0.0012 0.0076 0.4941; neighbours 6 O at 2.25–2.29 Å
Ho ×1 at 0.4899 0.0015 0.9924; neighbours 8 O at 2.27–2.97 Å
Ho ×1 at 0.9992 0.5024 0.9959; neighbours 8 O at 2.28–2.88 Å
Ho ×1 at 0.5103 0.5073 0.4978; neighbours 8 O at 2.26–2.97 Å
Fe ×1 at 0.5005 0.9795 0.5205; neighbours 6 O at 1.98–2.02 Å
Fe ×1 at 0.4988 0.5583 0.9418; neighbours 4 O at 1.95–2.12 Å
Mo ×1 at 0.0145 0.4968 0.4899; neighbours 6 O at 1.78–2.01 Å
Mo ×1 at 0.9851 0.0098 0.0045; neighbours 6 O at 1.78–2.01 Å
O ×1 at 0.8962 0.8887 0.8738; neighbours 1 Mo at 1.96 Å, 3 Ho at 2.29–2.41 Å
O ×1 at 0.1067 0.1229 0.1199; neighbours 1 Mo at 2.01 Å, 3 Ho at 2.26–2.29 Å
O ×1 at 0.6217 0.1134 0.6105; neighbours 1 Fe at 1.98 Å, 3 Ho at 2.25–2.38 Å
O ×1 at 0.6137 0.6116 0.1058; neighbours 1 Fe at 1.95 Å, 3 Ho at 2.28–2.37 Å
O ×1 at 0.1035 0.6279 0.6101; neighbours 1 Mo at 1.96 Å, 3 Ho at 2.29–2.41 Å
O ×1 at 0.3805 0.8888 0.3858; neighbours 1 Fe at 1.99 Å, 3 Ho at 2.25–2.37 Å
O ×1 at 0.3849 0.3940 0.8876; neighbours 1 Fe at 1.95 Å, 3 Ho at 2.29–2.37 Å
O ×1 at 0.8932 0.3822 0.3754; neighbours 1 Mo at 2.01 Å, 3 Ho at 2.25–2.29 Å
O ×1 at 0.0680 0.7069 0.2134; neighbours 2 Mo at 1.85–1.98 Å, 1 Ho at 2.88 Å
O ×1 at 0.2842 0.2896 0.4358; neighbours 1 Mo at 1.78 Å, 1 Fe at 2.02 Å, 1 Ho at 2.97 Å
O ×1 at 0.7148 0.0655 0.2099; neighbours 1 Mo at 1.78 Å, 1 Fe at 2.02 Å, 1 Ho at 2.97 Å
O ×1 at 0.9328 0.2867 0.7938; neighbours 2 Mo at 1.85–1.99 Å, 1 Ho at 2.85 Å
O ×1 at 0.6901 0.6591 0.6013; neighbours 1 Mo at 1.97 Å, 2 Fe at 2.00–2.12 Å, 1 Ho at 2.51 Å
O ×1 at 0.3100 0.8995 0.8401; neighbours 1 Mo at 1.98 Å, 2 Fe at 2.00–2.12 Å, 1 Ho at 2.50 Å
Volume 134.7 Å³ per formula unit, formation energy −2.812 eV/atom

---

### Ho2FeSbO7
Space group Imma (No. 74), 44 atoms in the conventional cell
Cell: a = 7.147 Å, b = 7.265 Å, c = 10.152 Å
Ho ×4 at 0.7500 0.7500 0.2500; neighbours 8 O at 2.18–2.50 Å
Ho ×4 at 0.5000 0.5000 0.5000; neighbours 8 O at 2.23–2.49 Å
Fe ×4 at 0.7500 0.7500 0.7500; neighbours 6 O at 2.01–2.04 Å
Sb ×4 at 0.0000 0.0000 0.5000; neighbours 6 O at 1.95–1.98 Å
O ×4 at 0.5000 0.7500 0.6601; neighbours 2 Fe at 2.01 Å, 2 Ho at 2.44 Å
O ×4 at 0.0000 0.2500 0.5779; neighbours 2 Sb at 1.98 Å, 2 Ho at 2.50 Å
O ×16 at 0.7038 0.5346 0.8742; neighbours 1 Sb at 1.95 Å, 1 Fe at 2.04 Å, 2 Ho at 2.44–2.49 Å
O ×4 at 0.5000 0.7500 0.3730; neighbours 4 Ho at 2.18–2.23 Å
Volume 131.8 Å³ per formula unit, formation energy −2.793 eV/atom

---

### Ho2FeVO6
Space group P2_1/c (No. 14), 20 atoms in the conventional cell
Cell: a = 5.243 Å, b = 5.614 Å, c = 9.176 Å, β = 124.70 °
Ho ×4 at 0.7300 0.5720 0.2501; neighbours 9 O at 2.22–3.18 Å
V ×2 at 0.5000 0.0000 0.0000; neighbours 6 O at 1.98–2.05 Å
Fe ×2 at 0.0000 0.0000 0.5000; neighbours 6 O at 2.00–2.05 Å
O ×4 at 0.8618 0.9584 0.2477; neighbours 1 V at 1.98 Å, 1 Fe at 2.01 Å, 3 Ho at 2.22–3.18 Å
O ×4 at 0.2494 0.8077 0.0569; neighbours 1 V at 1.99 Å, 1 Fe at 2.05 Å, 3 Ho at 2.27–2.66 Å
O ×4 at 0.3680 0.1923 0.5591; neighbours 1 Fe at 2.00 Å, 1 V at 2.05 Å, 3 Ho at 2.26–2.67 Å
Volume 111.0 Å³ per formula unit, formation energy −3.074 eV/atom

---

### HoFe5P3
Space group Pnma (No. 62), 36 atoms in the conventional cell
Cell: a = 11.855 Å, b = 3.644 Å, c = 10.298 Å
Ho ×4 at 0.2048 0.7500 0.0800; neighbours 7 P at 2.78–3.69 Å, 12 Fe at 2.94–3.60 Å, 2 Ho at 3.64 Å
Fe ×4 at 0.4881 0.7500 0.2071; neighbours 5 P at 2.28–2.57 Å, 8 Fe at 2.60–2.77 Å, 2 Ho at 3.38–3.60 Å
Fe ×4 at 0.9899 0.7500 0.9057; neighbours 4 P at 2.25–2.29 Å, 5 Fe at 2.56–2.75 Å, 3 Ho at 2.94–3.12 Å
Fe ×4 at 0.6760 0.7500 0.7196; neighbours 4 P at 2.22–2.36 Å, 5 Fe at 2.53–2.77 Å, 3 Ho at 3.09 Å
Fe ×4 at 0.2005 0.7500 0.3749; neighbours 4 P at 2.31 Å, 5 Fe at 2.53–2.66 Å, 3 Ho at 3.01–3.04 Å
Fe ×4 at 0.4331 0.7500 0.9631; neighbours 4 P at 2.18–2.24 Å, 7 Fe at 2.53–2.70 Å, 1 Ho at 2.96 Å
P ×4 at 0.6139 0.7500 0.9232; neighbours 7 Fe at 2.18–2.57 Å, 2 Ho at 2.82 Å
P ×4 at 0.3709 0.7500 0.7642; neighbours 7 Fe at 2.18–2.49 Å, 2 Ho at 2.78 Å
P ×4 at 0.8944 0.7500 0.0992; neighbours 7 Fe at 2.28–2.36 Å, 3 Ho at 2.85–3.69 Å
Volume 111.2 Å³ per formula unit, formation energy −0.704 eV/atom